Crystal structure (calculated, from a machine-learned potential, ±3 kJ/mol per atom)

### NaLuRe4O20
Space group P1 (No. 1), 52 atoms in the conventional cell
Cell: a = 5.715 Å, b = 11.844 Å, c = 11.849 Å, α = 90.01 °, β = 90.10 °, γ = 90.03 °
Na ×1; neighbours 8 O at 2.37–2.70 Å
Na ×1; neighbours 8 O at 2.38–2.78 Å
Lu ×1; neighbours 8 O at 2.16–2.47 Å
Lu ×1; neighbours 8 O at 2.16–2.47 Å
Re ×1; neighbours 4 O at 1.71–1.78 Å
Re ×1; neighbours 4 O at 1.71–1.78 Å
Re ×1; neighbours 4 O at 1.71–1.78 Å
Re ×1; neighbours 4 O at 1.71–1.78 Å
Re ×1; neighbours 4 O at 1.71–1.78 Å
Re ×1; neighbours 4 O at 1.71–1.78 Å
Re ×1; neighbours 4 O at 1.71–1.78 Å
Re ×1; neighbours 4 O at 1.71–1.78 Å
O ×1; neighbours 1 Re at 1.71 Å, 1 Na at 2.37 Å
O ×1; neighbours 1 Re at 1.71 Å, 1 Na at 2.37 Å
O ×1; neighbours 1 Re at 1.71 Å, 1 Na at 2.37 Å
O ×1; neighbours 1 Re at 1.72 Å, 1 Na at 2.76 Å
O ×1; neighbours 1 Re at 1.71 Å, 1 Na at 2.37 Å
O ×1; neighbours 1 Re at 1.72 Å, 1 Na at 2.77 Å
O ×1; neighbours 1 Re at 1.72 Å, 1 Na at 2.75 Å
O ×1; neighbours 1 Re at 1.72 Å, 1 Na at 2.78 Å
O ×1; neighbours 1 Re at 1.72 Å, 1 Na at 2.38 Å
O ×1; neighbours 1 Re at 1.72 Å, 1 Na at 2.38 Å
O ×1; neighbours 1 Re at 1.72 Å, 1 Na at 2.38 Å
O ×1; neighbours 1 Re at 1.71 Å, 1 Na at 2.68 Å
O ×1; neighbours 1 Re at 1.72 Å, 1 Na at 2.38 Å
O ×1; neighbours 1 Re at 1.71 Å, 1 Na at 2.69 Å
O ×1; neighbours 1 Re at 1.71 Å, 1 Na at 2.68 Å
O ×1; neighbours 1 Re at 1.71 Å, 1 Na at 2.70 Å
O ×1; neighbours 1 Re at 1.78 Å, 1 Lu at 2.16 Å
O ×1; neighbours 1 Re at 1.78 Å, 1 Lu at 2.16 Å
O ×1; neighbours 1 Re at 1.78 Å, 1 Lu at 2.16 Å
O ×1; neighbours 1 Re at 1.78 Å, 1 Lu at 2.25 Å
O ×1; neighbours 1 Re at 1.78 Å, 1 Lu at 2.16 Å
O ×1; neighbours 1 Re at 1.78 Å, 1 Lu at 2.25 Å
O ×1; neighbours 1 Re at 1.78 Å, 1 Lu at 2.25 Å
O ×1; neighbours 1 Re at 1.78 Å, 1 Lu at 2.25 Å
O ×1; neighbours 1 Re at 1.73 Å
O ×1; neighbours 1 Re at 1.73 Å
O ×1; neighbours 1 Re at 1.73 Å
O ×1; neighbours 1 Re at 1.71 Å
O ×1; neighbours 1 Re at 1.73 Å
O ×1; neighbours 1 Re at 1.71 Å
O ×1; neighbours 1 Re at 1.71 Å
O ×1; neighbours 1 Re at 1.71 Å
O ×1; neighbours 1 Lu at 2.46 Å
O ×1; neighbours 1 Lu at 2.47 Å
O ×1; neighbours 1 Lu at 2.47 Å
O ×1; neighbours 1 Lu at 2.43 Å
O ×1; neighbours 1 Lu at 2.46 Å
O ×1; neighbours 1 Lu at 2.43 Å
O ×1; neighbours 1 Lu at 2.43 Å
O ×1; neighbours 1 Lu at 2.43 Å
Volume 401.1 Å³ per formula unit, formation energy −3046 kJ/mol


Crystal structures (±0.05 eV per atom)

### ZnCo2O5
Space group Cmcm (No. 63), 32 atoms in the conventional cell
Cell: a = 3.592 Å, b = 9.973 Å, c = 10.886 Å
Zn ×4 at 0.0000 0.3914 0.7500
Co ×8 at 0.5000 0.2005 0.5964
O ×4 at 0.0000 0.1958 0.2500
O ×8 at 0.5000 0.2543 0.0754
O ×8 at 0.5000 0.0349 0.6226
Volume 97.5 Å³ per formula unit, formation energy -7.23 eV per formula unit

### Na4Sn3S8
Space group C2/c (No. 15), 60 atoms in the conventional cell
Cell: a = 11.222 Å, b = 7.262 Å, c = 17.516 Å, β = 94.57 °
Na ×8 at 0.7348 0.8353 0.3747
Na ×8 at 0.6407 0.1271 0.6641
Sn ×8 at 0.3987 0.6683 0.5323
Sn ×4 at 0.5000 0.5872 0.7500
S ×8 at 0.5199 0.6508 0.4259
S ×8 at 0.4790 0.8230 0.6493
S ×8 at 0.7029 0.9712 0.0159
S ×8 at 0.1838 0.9326 0.7519
Volume 355.7 Å³ per formula unit, formation energy -13.72 eV per formula unit

### NdPtGa
Space group Pnma (No. 62), 12 atoms in the conventional cell
Cell: a = 7.057 Å, b = 4.448 Å, c = 7.675 Å
Nd ×4 at 0.0182 0.2500 0.8043
Ga ×4 at 0.1668 0.2500 0.4249
Pt ×4 at 0.2821 0.2500 0.0993
Volume 60.2 Å³ per formula unit, formation energy -3.33 eV per formula unit

### Y2Co15Al2
Space group P6_3/mmc (No. 194), 38 atoms in the conventional cell
Cell: a = 8.298 Å, c = 8.225 Å
Y ×2 at 0.0000 0.0000 0.2500
Y ×2 at 0.3333 0.6667 0.7500
Al ×4 at 0.3333 0.6667 0.4023
Co ×6 at 0.5000 0.5000 0.5000
Co ×12 at 0.3282 0.3750 0.2500
Co ×12 at 0.1644 0.8356 0.5227
Volume 245.2 Å³ per formula unit, formation energy -2.97 eV per formula unit

### CsAg3S2
Space group C2/m (No. 12), 24 atoms in the conventional cell
Cell: a = 16.051 Å, b = 4.279 Å, c = 8.873 Å, β = 113.04 °
Cs ×4 at 0.8631 0.0000 0.4554
Ag ×4 at 0.9437 0.0000 0.1016
Ag ×4 at 0.5933 0.0000 0.1463
Ag ×4 at 0.8120 0.5000 0.0745
S ×4 at 0.6923 0.5000 0.1854
S ×4 at 0.9784 0.5000 0.2724
Volume 140.2 Å³ per formula unit, formation energy -3.06 eV per formula unit

### TlSnPS4
Space group Pna2_1 (No. 33), 28 atoms in the conventional cell
Cell: a = 11.825 Å, b = 8.728 Å, c = 6.615 Å
Tl ×4 at 0.8956 0.6356 0.9986
Sn ×4 at 0.8678 0.1206 0.0409
P ×4 at 0.1577 0.1260 0.9774
S ×4 at 0.5461 0.1939 0.9914
S ×4 at 0.7441 0.8715 0.7314
S ×4 at 0.0698 0.9244 0.9533
S ×4 at 0.7370 0.8485 0.2385
Volume 170.7 Å³ per formula unit, formation energy -3.13 eV per formula unit

### Na5Fe2C2P2O14
Space group Pm (No. 6), 25 atoms in the conventional cell
Cell: a = 5.111 Å, b = 6.535 Å, c = 8.877 Å, β = 90.70 °
Na ×1 at 0.7657 0.0000 0.9227
Na ×2 at 0.7582 0.7423 0.2459
Na ×2 at 0.2476 0.2478 0.7524
Fe ×1 at 0.2189 0.0000 0.3561
Fe ×1 at 0.7856 0.5000 0.6463
P ×1 at 0.2867 0.5000 0.4215
P ×1 at 0.7021 0.0000 0.5828
C ×1 at 0.2743 0.0000 0.0660
C ×1 at 0.7312 0.5000 0.9243
O ×1 at 0.6965 0.5000 0.0626
O ×1 at 0.0475 0.0000 0.1275
O ×1 at 0.4788 0.0000 0.1518
O ×1 at 0.8252 0.0000 0.4279
O ×1 at 0.5879 0.5000 0.4562
O ×1 at 0.4020 0.0000 0.5696
O ×1 at 0.1488 0.5000 0.5760
O ×1 at 0.5376 0.5000 0.8254
O ×1 at 0.9593 0.5000 0.8616
O ×1 at 0.2957 0.0000 0.9227
O ×2 at 0.2149 0.6907 0.3332
O ×2 at 0.7899 0.1883 0.6770
Volume 296.5 Å³ per formula unit, formation energy -53.85 eV per formula unit

### LuNi2Al3
Space group P6/mmm (No. 191), 18 atoms in the conventional cell
Cell: a = 8.907 Å, c = 4.029 Å
Lu ×1 at 0.0000 0.0000 0.0000
Lu ×2 at 0.3333 0.6667 0.5000
Al ×3 at 0.5000 0.0000 0.0000
Al ×6 at 0.7026 0.0000 0.5000
Ni ×6 at 0.1815 0.3629 0.0000
Volume 92.3 Å³ per formula unit, formation energy -3.94 eV per formula unit